## CoSI polymorphs (calculated, machine-learned potential, ±7 meV/atom)

a) F-43m, 62.9 Å³ per formula unit, energy above the lowest 582 meV/atom
   Co: 4 I at 2.73 Å, 4 S at 2.73 Å
   S: 4 Co at 2.73 Å
   I: 4 Co at 2.73 Å
b) R3m, 62.0 Å³ per formula unit, energy above the lowest 0 meV/atom
   Co: 3 S at 2.30 Å, 3 I at 2.59 Å
   S: 3 Co at 2.30 Å
   I: 3 Co at 2.59 Å

* * *

## CoSb2 polymorphs (±0.5 kcal/mol)

a) P2_1/c, 59.3 Å³ per formula unit, relative energy 0.0 kcal/mol; a = 6.465 Å, b = 6.360 Å, c = 6.501 Å, β = 117.5 °
   Co (0.729, 0.999, 0.717): 6 Sb at 2.50–2.59 Å, 1 Co at 3.01 Å
   Sb (0.653, 0.357, 0.832): 3 Co at 2.50 Å, 2 Sb at 2.85–3.26 Å
   Sb (0.852, 0.640, 0.632): 3 Co at 2.56–2.59 Å, 2 Sb at 2.85–3.26 Å
b) Pnnm, 59.5 Å³ per formula unit, relative energy 0.9 kcal/mol; a = 5.576 Å, b = 6.373 Å, c = 3.346 Å
   Co (0.000, 0.000, 0.000): 6 Sb at 2.53 Å, 2 Co at 3.35 Å
   Sb (0.198, 0.358, 0.000): 3 Co at 2.53 Å, 1 Sb at 2.85 Å